# Mixtures of solids and their lowest-energy products at 0 K (calculated)

BaCl2 + Li: no products of lower energy found
5 AgF + Nb -> 5 Ag + NbF5   -809 ± 20 kJ/mol
Gd2Se3 + Np -> 2 GdSe + NpSe   -65 ± 20 kJ/mol
3 RbF + MnF4 -> Rb3MnF7   -261 ± 8 kJ/mol
SbCl3 + SiCl4: no products of lower energy found
Er2O3 + SiO2 -> Er2SiO5   -79 ± 13 kJ/mol
HfCl4 + CdCl2: no products of lower energy found
PbTe + PtTe2: no products of lower energy found

ZnF2 + Re: no products of lower energy found
OsO2 + 2 Sb2O3 → Os + 4 SbO2   -130 ± 20 kJ/mol
CaCl2 + Pb: no products of lower energy found
YN + Ho: no products of lower energy found
Zn3N2 + YN: no products of lower energy found
NaF + Ru: no products of lower energy found

TcF4 + Xe: no products of lower energy found
TcS2 + Li2S: no products of lower energy found
YbF3 + CeF4: no products of lower energy found

4 K2Te + 11 TiTe2 -> Ti5Te8 + 2 K4Ti3Te9
Formation energies (eV): K2Te -3.557; TiTe2 -2.403; Ti5Te8 -11.072; K4Ti3Te9 -15.036.
ΔE = 1×(-11.072) + 2×(-15.036) − 4×(-3.557) − 11×(-2.403) ≈ -0.48 ± 1.2 eV

MgS + CdS: no products of lower energy found

2 GeS + 2 BaS -> Ge + Ba2GeS4
Formation energies (eV): GeS -0.61; BaS -4.91; Ge 0.00; Ba2GeS4 -12.13.
ΔE = 1×(0.00) + 1×(-12.13) − 2×(-0.61) − 2×(-4.91) = -1.09 ± 0.3 eV

BeCl2 + ZrCl4: no products of lower energy found

ErCl3 + Pt: no products of lower energy found

CrTe3 + 2 La -> Cr + La2Te3
Formation energies (eV): CrTe3 -0.92; La 0.00; Cr 0.00; La2Te3 -9.14.
ΔE = 1×(0.00) + 1×(-9.14) − 1×(-0.92) − 2×(0.00) = -8.22 ± 0.2 eV

YbF3 + CdF2: no products of lower energy found

Ce2S3 + BeS: no products of lower energy found

DyBr3 + Cr: no products of lower energy found

Pm2S3 + Dy → DyS + 2 PmS
Formation energies (kJ/mol): Pm2S3 -1139; Dy 0; DyS -442; PmS -462.
ΔE = 1×(-442) + 2×(-462) − 1×(-1139) − 1×(0) = -227 ± 20 kJ/mol

ZrI4 + Ag: no products of lower energy found
OsO2 + TcO2: no products of lower energy found
2 InI3 + 3 Be ⟶ 2 In + 3 BeI2   -44 ± 5 kcal/mol
In2O3 + 3 Sr ⟶ 2 In + 3 SrO   -203 ± 4 kcal/mol
CrBr3 + 3 Li ⟶ Cr + 3 LiBr   -154 ± 3 kcal/mol
Dy2O3 + Cs: no products of lower energy found